# Mixtures of solids and their lowest-energy products at 0 K (calculated, from a machine-learned potential)

2 Ir2S3 + 3 Hf → 4 Ir + 3 HfS2
Formation energies (kJ/mol): Ir2S3 -218; Hf 0; Ir 0; HfS2 -515.
ΔE = 4×(0) + 3×(-515) − 2×(-218) − 3×(0) = -1109 ± 40 kJ/mol

Dy2Se3 + Er → 2 DySe + ErSe
Formation energies (kJ/mol): Dy2Se3 -1047.3; Er 0.0; DySe -395.9; ErSe -385.8.
ΔE = 2×(-395.9) + 1×(-385.8) − 1×(-1047.3) − 1×(0.0) ≈ -130 ± 20 kJ/mol

4 AuBr3 + 3 Tc → 4 Au + 3 TcBr4
Formation energies (kJ/mol): AuBr3 -39.5; Tc 0.0; Au 0.0; TcBr4 -209.0.
ΔE = 4×(0.0) + 3×(-209.0) − 4×(-39.5) − 3×(0.0) ≈ -469 ± 40 kJ/mol

3 IrS2 + 4 Lu → 3 Ir + 2 Lu2S3   -1857 ± 40 kJ/mol
2 PbO2 + 2 MoO3 → O2 + 2 PbMoO4   -63 ± 30 kJ/mol
GeS2 + 3 BaS → Ba3GeS5   -111 ± 20 kJ/mol
Y2O3 + Ba: no products of lower energy found

IrS2 + 2 Zn ⟶ Ir + 2 ZnS
Formation energies (kJ/mol): IrS2 -133; Zn 0; Ir 0; ZnS -202.
ΔE = 1×(0) + 2×(-202) − 1×(-133) − 2×(0) = -271 ± 16 kJ/mol

Ag2Se + ThSe2: no products of lower energy found

2 KF + PdF4 ⟶ K2PdF6
Formation energies (kJ/mol): KF -568; PdF4 -547; K2PdF6 -1920.
ΔE = 1×(-1920) − 2×(-568) − 1×(-547) = -237 ± 6 kJ/mol

Ir2S3 + CaS: no products of lower energy found
2 Hg2F2 + U -> 4 Hg + UF4   -226 ± 4 kcal/mol
PtI4 + AlI3: no products of lower energy found
3 OsBr4 + 4 Fe -> 3 Os + 4 FeBr3   -199 ± 9 kcal/mol
NiBr2 + YbBr3: no products of lower energy found
CaF2 + Xe: no products of lower energy found
6 AlCl3 + 6 Sm -> 4 Al + 5 SmCl2 + SmAl2Cl8   -477 ± 14 kcal/mol
PtO2 + 2 Zn -> Pt + 2 ZnO   -129 ± 2 kcal/mol